Crystal structures (calculated, from a machine-learned potential, ±1.2 kcal/mol per atom)

### Ca2H2S2O7
Space group Pbcn (No. 60), 52 atoms in the conventional cell
Cell: a = 10.667 Å, b = 6.402 Å, c = 9.832 Å
Ca ×8 at 0.1451 0.9806 0.1291; neighbours 8 O at 2.29–3.04 Å
H ×8 at 0.5472 0.1482 0.1918; neighbours 1 O at 0.97 Å
S ×8 at 0.1301 0.3324 0.3816; neighbours 3 O at 1.52 Å
O ×8 at 0.0506 0.1368 0.4019; neighbours 1 S at 1.53 Å, 3 Ca at 2.33–3.04 Å
O ×8 at 0.2112 0.2812 0.2591; neighbours 1 S at 1.52 Å, 2 Ca at 2.37–2.42 Å
O ×8 at 0.2160 0.3252 0.5043; neighbours 1 S at 1.52 Å, 2 Ca at 2.29–2.43 Å
O ×4 at 0.5000 0.2430 0.2500; neighbours 2 H at 0.97 Å, 2 Ca at 2.47 Å
Volume 167.9 Å³ per formula unit, formation energy -636 kcal/mol

### Lu3Au3Sb4
Space group I-43d (No. 220), 40 atoms in the conventional cell
Cell: a = 9.680 Å
Lu ×12 at 0.8750 0.5000 0.7500; neighbours 4 Au at 2.96 Å, 8 Sb at 3.29–3.41 Å, 8 Lu at 4.53 Å
Sb ×16 at 0.1607 0.6607 0.8393; neighbours 3 Au at 2.73 Å, 6 Lu at 3.29–3.41 Å
Au ×12 at 0.3750 0.5000 0.7500; neighbours 4 Sb at 2.73 Å, 4 Lu at 2.96 Å
Volume 226.7 Å³ per formula unit, formation energy -190 kcal/mol

### Ca2FeRhO6
Space group P1 (No. 1), 20 atoms in the conventional cell
Cell: a = 6.199 Å, b = 6.428 Å, c = 6.527 Å, α = 91.53 °, β = 95.64 °, γ = 90.47 °
Ca ×1 at 0.5013 0.3766 0.6127; neighbours 8 O at 2.32–2.59 Å
Ca ×1 at 0.9818 0.6215 0.3772; neighbours 8 O at 2.35–2.82 Å
Ca ×1 at 0.6641 0.2360 0.1072; neighbours 8 O at 2.27–2.99 Å
Ca ×1 at 0.3847 0.8778 0.7772; neighbours 8 O at 2.30–2.70 Å
Fe ×1 at 0.4625 0.7708 0.2972; neighbours 5 O at 1.81–1.95 Å, 1 Rh at 2.56 Å
Fe ×1 at 0.0161 0.2403 0.7238; neighbours 6 O at 1.97–2.46 Å, 1 Rh at 2.56 Å
Rh ×1 at 0.2538 0.4979 0.9942; neighbours 6 O at 1.85–2.02 Å
Rh ×1 at 0.7493 0.0003 0.5034; neighbours 6 O at 1.91–2.02 Å, 2 Fe at 2.56 Å
O ×1 at 0.7362 0.1256 0.7882; neighbours 1 Fe at 1.97 Å, 1 Rh at 2.02 Å, 3 Ca at 2.27–2.68 Å
O ×1 at 0.0497 0.9534 0.5833; neighbours 1 Rh at 1.91 Å, 1 Fe at 2.06 Å, 2 Ca at 2.38–2.50 Å
O ×1 at 0.8275 0.2960 0.4503; neighbours 1 Rh at 2.01 Å, 1 Fe at 2.08 Å, 3 Ca at 2.37–2.43 Å
O ×1 at 0.9752 0.4295 0.0499; neighbours 1 Rh at 1.85 Å, 2 Ca at 2.35–2.44 Å, 1 Fe at 2.46 Å
O ×1 at 0.2975 0.2043 0.8920; neighbours 1 Fe at 1.99 Å, 1 Rh at 2.01 Å, 3 Ca at 2.30–2.59 Å
O ×1 at 0.1592 0.5192 0.6924; neighbours 1 Rh at 2.01 Å, 1 Fe at 2.02 Å, 3 Ca at 2.35–2.70 Å
O ×1 at 0.7276 0.8850 0.2134; neighbours 1 Fe at 1.93 Å, 1 Rh at 2.01 Å, 2 Ca at 2.40–2.51 Å
O ×1 at 0.4377 0.0394 0.4384; neighbours 1 Fe at 1.95 Å, 1 Rh at 1.96 Å, 3 Ca at 2.43–2.99 Å
O ×1 at 0.6339 0.7114 0.5405; neighbours 1 Fe at 1.87 Å, 1 Rh at 2.01 Å, 3 Ca at 2.37–2.56 Å
O ×1 at 0.5358 0.5544 0.9370; neighbours 1 Rh at 1.86 Å, 3 Ca at 2.37–2.50 Å
O ×1 at 0.3624 0.4950 0.2949; neighbours 1 Fe at 1.87 Å, 1 Rh at 2.01 Å, 3 Ca at 2.32–2.86 Å
O ×1 at 0.2436 0.7978 0.0950; neighbours 1 Fe at 1.81 Å, 1 Rh at 2.02 Å, 2 Ca at 2.40–2.82 Å
Volume 129.4 Å³ per formula unit, formation energy -427 kcal/mol

### LiNbP4O12
Space group P2_1 (No. 4), 36 atoms in the conventional cell
Cell: a = 5.389 Å, b = 13.466 Å, c = 7.198 Å, β = 97.87 °
Li ×2 at 0.8025 0.0461 0.3687; neighbours 3 O at 1.81–2.00 Å
Nb ×2 at 0.0333 0.2168 0.0971; neighbours 6 O at 2.08–2.22 Å
P ×2 at 0.4918 0.0789 0.9936; neighbours 4 O at 1.50–1.57 Å
P ×2 at 0.5465 0.3642 0.1354; neighbours 4 O at 1.48–1.58 Å
P ×2 at 0.3463 0.6912 0.3172; neighbours 4 O at 1.46–1.61 Å
P ×2 at 0.3178 0.3348 0.4785; neighbours 4 O at 1.46–1.62 Å
O ×2 at 0.5038 0.2923 0.6504; neighbours 2 P at 1.58 Å
O ×2 at 0.4681 0.1277 0.7941; neighbours 2 P at 1.57–1.61 Å
O ×2 at 0.4848 0.8776 0.6513; neighbours 2 P at 1.58–1.62 Å
O ×2 at 0.3222 0.6417 0.4944; neighbours 1 P at 1.46 Å, 1 Li at 1.81 Å
O ×2 at 0.4544 0.4668 0.0454; neighbours 2 P at 1.57 Å
O ×2 at 0.2817 0.6134 0.8792; neighbours 1 P at 1.50 Å, 1 Li at 2.00 Å, 1 Nb at 2.22 Å
O ×2 at 0.3673 0.2895 0.0446; neighbours 1 P at 1.48 Å, 1 Nb at 2.13 Å
O ×2 at 0.2459 0.0872 0.0667; neighbours 1 P at 1.50 Å, 1 Nb at 2.11 Å
O ×2 at 0.1844 0.8490 0.8828; neighbours 1 P at 1.49 Å, 1 Nb at 2.15 Å
O ×2 at 0.1758 0.2501 0.3788; neighbours 1 P at 1.50 Å, 1 Nb at 2.12 Å
O ×2 at 0.1151 0.7139 0.1848; neighbours 1 P at 1.49 Å, 1 Nb at 2.08 Å
O ×2 at 0.1810 0.4180 0.5473; neighbours 1 P at 1.46 Å, 1 Li at 1.83 Å
Volume 258.7 Å³ per formula unit, formation energy -1004 kcal/mol